Crystal structures (calculated, from a machine-learned potential, ±5 kJ/mol per atom)

### HfFeSi2
Space group Immm (No. 71), 48 atoms in the conventional cell
Cell: a = 5.117 Å, b = 7.694 Å, c = 16.945 Å
Hf ×8 at 0.5000 0.2602 0.5954; neighbours 8 Si at 2.70–2.85 Å, 4 Fe at 2.92–3.03 Å, 5 Hf at 3.23–4.00 Å
Hf ×4 at 0.0000 0.5000 0.6413; neighbours 7 Si at 2.65–2.83 Å, 6 Fe at 2.95–3.09 Å, 4 Hf at 3.25 Å
Fe ×4 at 0.0000 0.2458 0.5000; neighbours 6 Si at 2.31–2.46 Å, 6 Hf at 3.03–3.09 Å
Fe ×8 at 0.7500 0.2500 0.7500; neighbours 6 Si at 2.39–2.45 Å, 2 Fe at 2.56 Å, 4 Hf at 2.92–2.95 Å
Si ×8 at 0.0000 0.8496 0.6387; neighbours 1 Si at 2.31 Å, 3 Fe at 2.40–2.46 Å, 3 Hf at 2.69–2.79 Å
Si ×4 at 0.5000 0.0000 0.7021; neighbours 4 Fe at 2.45 Å, 3 Hf at 2.65–2.70 Å
Si ×4 at 0.2394 0.5000 0.0000; neighbours 2 Fe at 2.31 Å, 1 Si at 2.45 Å, 4 Hf at 2.85 Å
Si ×4 at 0.2577 0.5000 0.5000; neighbours 2 Fe at 2.36 Å, 2 Si at 2.48–2.64 Å, 6 Hf at 2.73–2.75 Å
Si ×4 at 0.5000 0.5000 0.7130; neighbours 4 Fe at 2.39 Å, 4 Hf at 2.72–2.83 Å
Volume 55.6 Å³ per formula unit, formation energy -252 kJ/mol

### BiB3O6
Space group C2 (No. 5), 20 atoms in the conventional cell
Cell: a = 7.122 Å, b = 4.946 Å, c = 6.490 Å, β = 105.36 °
Bi ×2 at 0.0000 0.9536 0.0000; neighbours 6 O at 2.09–2.62 Å
B ×2 at 0.0000 0.6579 0.5000; neighbours 4 O at 1.44–1.49 Å
B ×4 at 0.2479 0.5056 0.3052; neighbours 3 O at 1.34–1.40 Å
O ×4 at 0.1462 0.4869 0.4512; neighbours 2 B at 1.34–1.44 Å
O ×4 at 0.0923 0.8371 0.6840; neighbours 2 B at 1.40–1.49 Å, 1 Bi at 2.38 Å
O ×4 at 0.2066 0.6552 0.1217; neighbours 1 B at 1.37 Å, 2 Bi at 2.09–2.62 Å
Volume 110.2 Å³ per formula unit, formation energy -2270 kJ/mol

### DyAgTe2
Space group P3m1 (No. 156), 4 atoms in the conventional cell
Cell: a = 4.436 Å, c = 7.260 Å
Dy ×1 at 0.0000 0.0000 0.0139; neighbours 6 Te at 3.02–3.12 Å, 3 Ag at 3.89 Å, 6 Dy at 4.44 Å
Ag ×1 at 0.3333 0.6667 0.6114; neighbours 4 Te at 2.73–2.80 Å, 3 Dy at 3.89 Å
Te ×1 at 0.3333 0.6667 0.2357; neighbours 1 Ag at 2.73 Å, 3 Dy at 3.02 Å
Te ×1 at 0.6667 0.3333 0.7690; neighbours 3 Ag at 2.80 Å, 3 Dy at 3.12 Å
Volume 123.7 Å³ per formula unit, formation energy -411 kJ/mol
Same arrangement of atoms: YCuTe2, YAgTe2, ErAgTe2, TbCuTe2